## Crystal structure (calculated, machine-learned potential, ±0.03 eV per atom)

### MoWTe2S2
Space group P3m1 (No. 156), 12 atoms in the conventional cell
Cell: a = 3.320 Å, c = 36.722 Å
Te ×1 at 0.6667 0.3333 0.3290; neighbours 3 W at 2.69 Å
Te ×1 at 0.0000 0.0000 0.4221; neighbours 3 Mo at 2.68 Å
Te ×1 at 0.0000 0.0000 0.5244; neighbours 3 Mo at 2.68 Å
Te ×1 at 0.6667 0.3333 0.2262; neighbours 3 W at 2.69 Å
Mo ×1 at 0.6667 0.3333 0.0988; neighbours 6 S at 2.44 Å
Mo ×1 at 0.6667 0.3333 0.4732; neighbours 6 Te at 2.68 Å, 6 Mo at 3.32 Å
W ×1 at 0.0000 0.0000 0.2776; neighbours 6 Te at 2.69 Å, 6 W at 3.32 Å
W ×1 at 0.0000 0.0000 0.6533; neighbours 6 S at 2.44 Å
S ×1 at 0.6667 0.3333 0.6945; neighbours 3 W at 2.44 Å
S ×1 at 0.0000 0.0000 0.0577; neighbours 3 Mo at 2.44 Å
S ×1 at 0.0000 0.0000 0.1400; neighbours 3 Mo at 2.44 Å
S ×1 at 0.6667 0.3333 0.6120; neighbours 3 W at 2.44 Å
Volume 175.3 Å³ per formula unit, formation energy -2.88 eV per formula unit

## Crystal structures

LiSmC4O10
Space group P2/c (No. 13), 64 atoms in the conventional cell
Cell: a = 12.131 Å, b = 7.336 Å, c = 9.325 Å, β = 96.09 °
Li ×4; neighbours 4 O at 1.95–2.13 Å
Sm ×4; neighbours 8 O at 2.36–2.48 Å
C ×4; neighbours 2 O at 1.25 Å, 1 C at 1.54 Å
C ×2; neighbours 2 O at 1.25 Å, 1 C at 1.54 Å
C ×2; neighbours 2 O at 1.25 Å, 1 C at 1.54 Å
C ×4; neighbours 2 O at 1.25 Å, 1 C at 1.54 Å
C ×4; neighbours 2 O at 1.24–1.26 Å, 1 C at 1.55 Å
O ×4; neighbours 1 C at 1.25 Å, 1 Li at 2.13 Å, 1 Sm at 2.46 Å
O ×4; neighbours 1 C at 1.25 Å, 1 Sm at 2.36 Å
O ×4; neighbours 1 C at 1.25 Å, 1 Sm at 2.40 Å
O ×4; neighbours 1 C at 1.26 Å, 1 Li at 1.95 Å, 1 Sm at 2.44 Å
O ×4; neighbours 1 O at 1.20 Å
O ×4; neighbours 1 C at 1.24 Å, 1 Sm at 2.42 Å
O ×4; neighbours 1 C at 1.25 Å, 1 Li at 1.97 Å, 1 Sm at 2.47 Å
O ×4; neighbours 1 C at 1.26 Å, 1 Li at 2.05 Å, 1 Sm at 2.48 Å
O ×4; neighbours 1 O at 1.20 Å
O ×4; neighbours 1 C at 1.25 Å, 1 Sm at 2.39 Å
Volume 206.3 Å³ per formula unit, formation energy -26.78 eV per formula unit

---

RbNO3
Space group R3m (No. 160), 15 atoms in the conventional cell
Cell: a = 5.646 Å, c = 8.961 Å
Rb ×3; neighbours 9 O at 2.90–2.99 Å
N ×3; neighbours 3 O at 1.25 Å
O ×9; neighbours 1 N at 1.25 Å, 3 Rb at 2.90–2.99 Å
Volume 82.4 Å³ per formula unit, formation energy -5.25 eV per formula unit

---

Ba2NF
Space group Fm-3m (No. 225), 16 atoms in the conventional cell
Cell: a = 6.722 Å
Ba ×8; neighbours 4 F at 2.91 Å, 4 N at 2.91 Å
N ×4; neighbours 8 Ba at 2.91 Å
F ×4; neighbours 8 Ba at 2.91 Å
Volume 75.9 Å³ per formula unit, formation energy -6.80 eV per formula unit